Relaxed crystal structures (calculated, ±1.2 kcal/mol per atom)

### CsS3
Space group P-1 (No. 2), 16 atoms in the conventional cell
Cell: a = 4.577 Å, b = 9.103 Å, c = 11.426 Å, α = 84.78 °, β = 84.57 °, γ = 89.51 °
Cs ×2 at 0.9510 0.6690 0.0969; neighbours 11 S at 3.48–4.46 Å
Cs ×2 at 0.8949 0.3070 0.3866; neighbours 14 S at 3.50–4.53 Å
S ×2 at 0.4677 0.3462 0.1471; neighbours 1 S at 2.05 Å, 6 Cs at 3.50–3.79 Å
S ×2 at 0.4108 0.6107 0.3322; neighbours 1 S at 2.04 Å, 5 Cs at 3.48–3.62 Å
S ×2 at 0.4945 0.1342 0.0986; neighbours 2 S at 2.05 Å, 4 Cs at 3.53–4.47 Å
S ×2 at 0.1953 0.0083 0.2094; neighbours 2 S at 2.06–2.07 Å, 3 Cs at 3.67–4.46 Å
S ×2 at 0.3599 0.9699 0.3723; neighbours 2 S at 2.07 Å, 3 Cs at 3.67–3.97 Å
S ×2 at 0.6427 0.7901 0.3658; neighbours 2 S at 2.04–2.08 Å, 4 Cs at 3.52–4.53 Å
Volume 118.0 Å³ per formula unit, formation energy -63 kcal/mol

### Li2Zr2O5
Space group P2_1/c (No. 14), 36 atoms in the conventional cell
Cell: a = 10.379 Å, b = 3.737 Å, c = 12.891 Å, β = 128.24 °
Li ×4 at 0.4966 0.2509 0.0774; neighbours 5 O at 1.98–2.24 Å
Li ×4 at 0.5791 0.2531 0.3289; neighbours 4 O at 1.91–1.94 Å
Zr ×4 at 0.1801 0.7456 0.8765; neighbours 6 O at 1.90–2.42 Å
Zr ×4 at 0.8275 0.7582 0.3555; neighbours 7 O at 1.92–2.54 Å
O ×4 at 0.4093 0.7505 0.0173; neighbours 1 Zr at 1.90 Å, 4 Li at 1.91–2.01 Å
O ×4 at 0.1150 0.2452 0.7934; neighbours 4 Zr at 2.05–2.42 Å
O ×4 at 0.7596 0.2554 0.2583; neighbours 3 Zr at 2.10–2.18 Å, 1 Li at 2.24 Å
O ×4 at 0.9116 0.2452 0.5156; neighbours 4 Zr at 2.12–2.54 Å
O ×4 at 0.6342 0.7527 0.3440; neighbours 1 Zr at 1.92 Å, 4 Li at 1.93–2.14 Å
Volume 98.2 Å³ per formula unit, formation energy -662 kcal/mol

### PdCu2Sn2
Space group P-3m1 (No. 164), 5 atoms in the conventional cell
Cell: a = 4.324 Å, c = 5.366 Å
Cu ×2 at 0.3333 0.6667 0.6873; neighbours 5 Sn at 2.58–2.70 Å, 3 Pd at 2.69 Å, 3 Cu at 3.20 Å
Sn ×2 at 0.3333 0.6667 0.1912; neighbours 5 Cu at 2.58–2.70 Å, 3 Pd at 3.00 Å, 3 Sn at 3.23 Å
Pd ×1 at 0.0000 0.0000 0.5000; neighbours 6 Cu at 2.69 Å, 6 Sn at 3.00 Å
Volume 86.9 Å³ per formula unit, formation energy -17 kcal/mol

### TaMoN
Space group P4/nmm (No. 129), 6 atoms in the conventional cell, origin choice 2
Cell: a = 3.072 Å, c = 7.783 Å
Ta ×2 at 0.2500 0.2500 0.6653; neighbours 5 N at 2.20–2.24 Å, 4 Mo at 2.85 Å
Mo ×2 at 0.7500 0.7500 0.9024; neighbours 1 N at 2.18 Å, 4 Mo at 2.65 Å, 4 Ta at 2.85 Å
N ×2 at 0.2500 0.2500 0.3773; neighbours 1 Mo at 2.18 Å, 5 Ta at 2.20–2.24 Å
Volume 36.7 Å³ per formula unit, formation energy -57 kcal/mol
Same arrangement of atoms: CrNbN